## Relaxed crystal structures (computed, machine-learned potential, ±0.05 eV per atom)

### Sr4Rh
Space group I4_1/amd (No. 141), 20 atoms in the conventional cell, origin choice 2
Cell: a = 9.586 Å, c = 8.903 Å
Sr ×16 at 0.2005 0.2500 0.0545
Rh ×4 at 0.0000 0.2500 0.3750
Volume 204.6 Å³ per formula unit, formation energy -0.52 eV per formula unit

### SrRh2
Space group Fd-3m (No. 227), 24 atoms in the conventional cell, origin choice 2
Cell: a = 7.669 Å
Sr ×8 at 0.6250 0.1250 0.1250
Rh ×16 at 0.7500 0.5000 0.2500
Volume 56.4 Å³ per formula unit, formation energy -0.53 eV per formula unit

### TaRh3
Space group Pm-3m (No. 221), 4 atoms in the conventional cell
Cell: a = 3.847 Å
Ta ×1 at 0.0000 0.0000 0.0000
Rh ×3 at 0.0000 0.5000 0.5000
Volume 56.9 Å³ per formula unit, formation energy -2.53 eV per formula unit

### TaRhTe4
Space group Pmn2_1 (No. 31), 24 atoms in the conventional cell
Cell: a = 3.746 Å, b = 12.520 Å, c = 13.124 Å
Ta ×2 at 0.5000 0.9459 0.5035
Ta ×2 at 0.5000 0.7308 0.9920
Te ×2 at 0.5000 0.9345 0.8891
Te ×2 at 0.5000 0.8065 0.3522
Te ×2 at 0.5000 0.6530 0.5948
Te ×2 at 0.5000 0.5875 0.1401
Te ×2 at 0.5000 0.4353 0.8967
Te ×2 at 0.5000 0.3237 0.3474
Te ×2 at 0.5000 0.1497 0.6081
Te ×2 at 0.5000 0.1084 0.1479
Rh ×2 at 0.5000 0.4651 0.5008
Rh ×2 at 0.5000 0.2471 0.9914
Volume 153.9 Å³ per formula unit, formation energy -2.95 eV per formula unit